Crystal structures (calculated, ±1.2 kcal/mol per atom)

WOF3
Space group P2_12_12_1 (No. 19), 20 atoms in the conventional cell
Cell: a = 4.944 Å, b = 5.506 Å, c = 9.107 Å
W ×4 at 0.6530 0.8871 0.3573; neighbours 2 O at 1.84–1.86 Å, 4 F at 1.85–2.07 Å
O ×4 at 0.0116 0.8739 0.7471; neighbours 2 W at 1.84–1.86 Å
F ×4 at 0.3366 0.8549 0.5007; neighbours 2 W at 2.05–2.07 Å
F ×4 at 0.7141 0.8919 0.9951; neighbours 1 W at 1.87 Å
F ×4 at 0.5194 0.1074 0.7584; neighbours 1 W at 1.85 Å
Volume 62.0 Å³ per formula unit, formation energy -281 kcal/mol

Sc6Os7Al16
Space group Fm-3m (No. 225), 116 atoms in the conventional cell
Cell: a = 12.313 Å
Sc ×24 at 0.5000 0.0000 0.2136; neighbours 8 Al at 2.91–2.93 Å, 5 Os at 3.11–3.53 Å, 4 Sc at 3.72 Å
Al ×32 at 0.6210 0.1210 0.3790; neighbours 4 Os at 2.58–2.70 Å, 6 Al at 2.76–2.98 Å, 3 Sc at 2.93 Å
Al ×32 at 0.3370 0.8370 0.1630; neighbours 3 Os at 2.51 Å, 3 Al at 2.76 Å, 3 Sc at 2.91 Å
Os ×4 at 0.0000 0.5000 0.5000; neighbours 8 Al at 2.58 Å, 6 Sc at 3.53 Å
Os ×24 at 0.2500 0.7500 0.5000; neighbours 8 Al at 2.51–2.70 Å, 4 Sc at 3.11 Å
Volume 466.7 Å³ per formula unit, formation energy -395 kcal/mol

Li7Cu12S10
Space group P2/m (No. 10), 58 atoms in the conventional cell
Cell: a = 14.580 Å, b = 3.749 Å, c = 15.417 Å, β = 94.85 °
Li ×1 at 0.5000 0.5000 0.0000; neighbours 6 S at 2.73–2.75 Å
Li ×2 at 0.6234 0.0000 0.6824; neighbours 5 S at 2.56–2.71 Å
Li ×2 at 0.6966 0.0000 0.9281; neighbours 4 S at 2.51–2.60 Å
Li ×2 at 0.7149 0.5000 0.3775; neighbours 3 S at 2.48 Å
Li ×2 at 0.7716 0.5000 0.6142; neighbours 5 S at 2.49–2.72 Å
Li ×2 at 0.8194 0.0000 0.0989; neighbours 5 S at 2.51–2.78 Å
Li ×2 at 0.8941 0.0000 0.3070; neighbours 6 S at 2.49–2.96 Å
Li ×1 at 0.0000 0.5000 0.0000; neighbours 6 S at 2.68–2.93 Å
Cu ×2 at 0.4318 0.5000 0.1945; neighbours 4 S at 2.27–2.53 Å
Cu ×2 at 0.5594 0.0000 0.4244; neighbours 3 S at 2.29–2.31 Å
Cu ×2 at 0.5856 0.5000 0.5426; neighbours 3 S at 2.28–2.34 Å
Cu ×2 at 0.5692 0.0000 0.2483; neighbours 4 S at 2.26–2.61 Å
Cu ×2 at 0.6199 0.0000 0.0897; neighbours 3 S at 2.28 Å
Cu ×2 at 0.7043 0.5000 0.1889; neighbours 3 S at 2.27 Å
Cu ×2 at 0.8110 0.0000 0.7593; neighbours 3 S at 2.29–2.32 Å
Cu ×2 at 0.8397 0.5000 0.8716; neighbours 3 S at 2.26–2.33 Å
Cu ×2 at 0.8347 0.0000 0.4947; neighbours 4 S at 2.29–2.49 Å
Cu ×2 at 0.9505 0.5000 0.7328; neighbours 3 S at 2.25–2.35 Å
Cu ×2 at 0.9857 0.0000 0.8535; neighbours 3 S at 2.27–2.33 Å
Cu ×2 at 0.9573 0.5000 0.5667; neighbours 4 S at 2.34–2.41 Å
S ×2 at 0.5289 0.0000 0.8763; neighbours 4 Cu at 2.27–2.30 Å, 3 Li at 2.51–2.73 Å
S ×2 at 0.5095 0.5000 0.3472; neighbours 6 Cu at 2.28–2.61 Å, 2 Li at 2.71 Å
S ×2 at 0.6799 0.0000 0.5298; neighbours 4 Cu at 2.29–2.37 Å, 3 Li at 2.56–2.59 Å
S ×2 at 0.6876 0.5000 0.0405; neighbours 3 Cu at 2.28 Å, 5 Li at 2.56–2.78 Å
S ×2 at 0.7176 0.5000 0.7634; neighbours 4 Cu at 2.32 Å, 3 Li at 2.49–2.58 Å
S ×2 at 0.7246 0.0000 0.2715; neighbours 3 Cu at 2.26 Å, 3 Li at 2.49 Å
S ×2 at 0.8753 0.0000 0.9492; neighbours 3 Cu at 2.26 Å, 4 Li at 2.51–2.68 Å
S ×2 at 0.8819 0.5000 0.4255; neighbours 4 Cu at 2.29–2.35 Å, 3 Li at 2.48–2.63 Å
S ×2 at 0.9048 0.0000 0.6476; neighbours 6 Cu at 2.29–2.49 Å, 3 Li at 2.72–2.96 Å
S ×2 at 0.9254 0.5000 0.1704; neighbours 3 Cu at 2.25–2.33 Å, 5 Li at 2.61–2.93 Å
Volume 419.8 Å³ per formula unit, formation energy -480 kcal/mol

Na3LaTa3Si3P3O24
Space group P1 (No. 1), 111 atoms in the conventional cell
Cell: a = 8.792 Å, b = 8.862 Å, c = 22.446 Å, α = 89.90 °, β = 89.85 °, γ = 60.45 °
Na: neighbours 5 to 8 O at 2.18–3.02 Å
La: neighbours 6 to 9 O at 2.27–3.35 Å
Ta: neighbours 6 O at 1.87–2.15 Å
Si: neighbours 4 O at 1.57–1.69 Å
P: neighbours 4 O at 1.50–1.58 Å
O: neighbours 0 to 1 P at 1.50–1.58 Å, 0 to 1 La at 2.27–3.35 Å, 0 to 3 Na at 2.18–3.02 Å, 0 to 1 Si at 1.57–1.69 Å, 0 to 1 Ta at 1.87–2.15 Å
Volume 507.1 Å³ per formula unit, formation energy -2495 kcal/mol

SrMg14Ce
Space group P-6m2 (No. 187), 16 atoms in the conventional cell
Cell: a = 6.743 Å, c = 10.413 Å
Sr ×1 at 0.0000 0.0000 0.5000; neighbours 12 Mg at 3.34–3.37 Å
Ce ×1 at 0.0000 0.0000 0.0000; neighbours 12 Mg at 3.26–3.37 Å
Mg ×3 at 0.0119 0.5060 0.0000; neighbours 10 Mg at 3.17–3.49 Å, 2 Ce at 3.37 Å
Mg ×3 at 0.0128 0.5064 0.5000; neighbours 10 Mg at 3.24–3.50 Å, 2 Sr at 3.37 Å
Mg ×6 at 0.1738 0.8262 0.2454; neighbours 10 Mg at 3.17–3.51 Å, 1 Ce at 3.26 Å, 1 Sr at 3.34 Å
Mg ×2 at 0.6667 0.3333 0.2477; neighbours 12 Mg at 3.27–3.37 Å
Volume 410.0 Å³ per formula unit, formation energy 12 kcal/mol

KPbFeOF6
Space group P-1 (No. 2), 20 atoms in the conventional cell
Cell: a = 6.004 Å, b = 6.006 Å, c = 8.980 Å, α = 89.27 °, β = 89.86 °, γ = 89.35 °
K ×2 at 0.2381 0.7617 1.0000; neighbours 12 F at 2.73–3.14 Å
Fe ×2 at 0.2550 0.2581 0.7858; neighbours 6 F at 1.84–2.03 Å
Pb ×2 at 0.2624 0.2586 0.2701; neighbours 6 F at 2.34–2.83 Å, 2 O at 3.08 Å
O ×2 at 0.9286 0.0712 0.4990; neighbours 1 O at 1.20 Å, 2 Pb at 3.08 Å
F ×2 at 0.7073 0.7031 0.4168; neighbours 1 Fe at 1.84 Å, 1 Pb at 2.83 Å
F ×2 at 0.9718 0.9680 0.2049; neighbours 1 Fe at 1.93 Å, 1 Pb at 2.56 Å, 2 K at 2.73 Å
F ×2 at 0.7603 0.7591 0.9891; neighbours 1 Fe at 2.03 Å, 1 Pb at 2.34 Å, 4 K at 2.87–3.14 Å
F ×2 at 0.9765 0.5157 0.1965; neighbours 1 Fe at 1.94 Å, 1 Pb at 2.38 Å, 2 K at 2.77 Å
F ×2 at 0.4814 0.4838 0.8229; neighbours 1 Fe at 1.96 Å, 1 Pb at 2.34 Å, 2 K at 2.73 Å
F ×2 at 0.5193 0.9740 0.1954; neighbours 1 Fe at 1.94 Å, 1 Pb at 2.39 Å, 2 K at 2.77 Å
Volume 161.9 Å³ per formula unit, formation energy -542 kcal/mol

Mg3Si2O9
Space group P6_3 (No. 173), 28 atoms in the conventional cell
Cell: a = 5.385 Å, c = 13.534 Å
Mg ×6 at 0.9880 0.3212 0.4221; neighbours 6 O at 1.98–2.09 Å
Si ×2 at 0.0000 0.0000 0.1249; neighbours 4 O at 1.62–1.64 Å
Si ×2 at 0.3333 0.6667 0.1253; neighbours 4 O at 1.62–1.64 Å
O ×6 at 0.1682 0.3330 0.1638; neighbours 2 Si at 1.64 Å
O ×2 at 0.0000 0.0000 0.5052; neighbours 1 Si at 1.62 Å, 3 Mg at 2.09 Å
O ×2 at 0.3333 0.6667 0.4914; neighbours 3 Mg at 2.08 Å
O ×6 at 0.6566 0.9895 0.3583; neighbours 3 Mg at 1.98–2.00 Å
O ×2 at 0.3333 0.6667 0.0054; neighbours 1 Si at 1.62 Å, 3 Mg at 2.09 Å
Volume 169.9 Å³ per formula unit, formation energy -738 kcal/mol

Cu3Ga2Se6O18
Space group P2_1/c (No. 14), 58 atoms in the conventional cell
Cell: a = 12.224 Å, b = 8.129 Å, c = 7.552 Å, β = 95.86 °
Ga ×4 at 0.6741 0.5066 0.8647; neighbours 6 O at 1.92–2.08 Å
Cu ×2 at 0.0000 0.0000 0.0000; neighbours 6 O at 1.94–2.37 Å
Cu ×4 at 0.8794 0.3779 0.1287; neighbours 5 O at 1.94–2.22 Å
Se ×4 at 0.7134 0.0957 0.9470; neighbours 3 O at 1.68–1.73 Å
Se ×4 at 0.1062 0.3132 0.1862; neighbours 3 O at 1.69–1.74 Å
Se ×4 at 0.4559 0.3034 0.8602; neighbours 3 O at 1.69–1.71 Å
O ×4 at 0.7535 0.0165 0.1497; neighbours 1 Se at 1.69 Å, 1 Ga at 1.98 Å
O ×4 at 0.8221 0.0311 0.8457; neighbours 1 Se at 1.68 Å, 2 Cu at 1.99–2.37 Å
O ×4 at 0.7491 0.3000 0.9855; neighbours 1 Se at 1.73 Å, 1 Cu at 1.94 Å, 1 Ga at 2.08 Å
O ×4 at 1.0000 0.2352 0.0402; neighbours 1 Se at 1.74 Å, 2 Cu at 1.94–2.04 Å
O ×4 at 0.1777 0.4066 0.0354; neighbours 1 Se at 1.69 Å, 1 Ga at 2.02 Å, 1 Cu at 2.22 Å
O ×4 at 0.0183 0.4665 0.2433; neighbours 1 Se at 1.73 Å, 2 Cu at 1.96–1.99 Å
O ×4 at 0.5528 0.3905 0.7411; neighbours 1 Se at 1.71 Å, 1 Ga at 1.92 Å
O ×4 at 0.3875 0.4758 0.9114; neighbours 1 Se at 1.70 Å, 1 Ga at 1.93 Å
O ×4 at 0.3665 0.2350 0.6902; neighbours 1 Se at 1.69 Å, 1 Ga at 1.96 Å
Volume 373.3 Å³ per formula unit, formation energy -768 kcal/mol

* * *

Crystal structures (±0.04 eV/atom)

Sm11Y5O24
Space group P1 (No. 1), 40 atoms in the conventional cell
Cell: a = 9.326 Å, b = 9.327 Å, c = 9.338 Å, α = 109.47 °, β = 109.48 °, γ = 109.41 °
Sm ×1 at 0.5061 0.0033 0.0053; neighbours 6 O at 2.32–2.34 Å
Sm ×1 at 0.2205 0.4716 0.7498; neighbours 6 O at 2.29–2.41 Å
Sm ×1 at 0.9931 0.0005 0.4984; neighbours 6 O at 2.32–2.34 Å
Sm ×1 at 0.9997 0.4965 0.9992; neighbours 6 O at 2.32–2.35 Å
Sm ×1 at 0.5003 0.5007 0.4989; neighbours 6 O at 2.32–2.35 Å
Sm ×1 at 0.2510 0.7199 0.4694; neighbours 6 O at 2.29–2.40 Å
Sm ×1 at 0.7801 0.5313 0.2498; neighbours 6 O at 2.29–2.40 Å
Sm ×1 at 0.2799 0.0296 0.2511; neighbours 6 O at 2.29–2.40 Å
Sm ×1 at 0.5309 0.2498 0.7794; neighbours 6 O at 2.28–2.39 Å
Sm ×1 at 0.9681 0.7495 0.7210; neighbours 6 O at 2.29–2.39 Å
Sm ×1 at 0.2482 0.2196 0.9698; neighbours 6 O at 2.29–2.39 Å
Y ×1 at 0.7504 0.7832 0.0320; neighbours 6 O at 2.26–2.35 Å
Y ×1 at 0.0297 0.2487 0.2805; neighbours 6 O at 2.25–2.35 Å
Y ×1 at 0.4707 0.7518 0.2198; neighbours 6 O at 2.24–2.36 Å
Y ×1 at 0.7183 0.9679 0.7510; neighbours 6 O at 2.25–2.34 Å
Y ×1 at 0.7499 0.2798 0.5315; neighbours 6 O at 2.25–2.34 Å
O ×1 at 0.2688 0.5076 0.5365; neighbours 3 Sm at 2.29–2.32 Å, 1 Y at 2.35 Å
O ×1 at 0.4747 0.7324 0.9628; neighbours 2 Y at 2.27–2.36 Å, 2 Sm at 2.30–2.32 Å
O ×1 at 0.7259 0.7599 0.2663; neighbours 2 Y at 2.24–2.35 Å, 2 Sm at 2.32 Å
O ×1 at 0.2321 0.9590 0.9715; neighbours 4 Sm at 2.29–2.39 Å
O ×1 at 0.0062 0.5357 0.7685; neighbours 3 Sm at 2.29–2.32 Å, 1 Y at 2.34 Å
O ×1 at 0.5166 0.7454 0.4706; neighbours 2 Y at 2.26–2.28 Å, 2 Sm at 2.35–2.40 Å
O ×1 at 0.2312 0.7675 0.2382; neighbours 3 Sm at 2.29–2.33 Å, 1 Y at 2.34 Å
O ×1 at 0.0257 0.9888 0.2582; neighbours 2 Y at 2.27–2.35 Å, 2 Sm at 2.30–2.33 Å
O ×1 at 0.7368 0.7311 0.7724; neighbours 2 Y at 2.26–2.34 Å, 2 Sm at 2.33 Å
O ×1 at 0.4642 0.9692 0.7329; neighbours 3 Sm at 2.29–2.33 Å, 1 Y at 2.32 Å
O ×1 at 0.2469 0.4758 0.0148; neighbours 1 Y at 2.26 Å, 3 Sm at 2.29–2.39 Å
O ×1 at 0.9555 0.2319 0.4843; neighbours 2 Y at 2.25 Å, 2 Sm at 2.34–2.41 Å
O ×1 at 0.7612 0.5339 0.9885; neighbours 1 Y at 2.27 Å, 3 Sm at 2.33–2.40 Å
O ×1 at 0.0397 0.7726 0.5109; neighbours 4 Sm at 2.30–2.38 Å
O ×1 at 0.2546 0.2691 0.2298; neighbours 1 Y at 2.26 Å, 3 Sm at 2.29–2.39 Å
O ×1 at 0.5448 0.0294 0.2757; neighbours 2 Y at 2.25 Å, 2 Sm at 2.34–2.40 Å
O ×1 at 0.7698 0.2244 0.7550; neighbours 2 Y at 2.26 Å, 2 Sm at 2.35–2.39 Å
O ×1 at 0.9659 0.0106 0.7414; neighbours 1 Y at 2.25 Å, 3 Sm at 2.31–2.39 Å
O ×1 at 0.9880 0.4552 0.2288; neighbours 1 Y at 2.25 Å, 3 Sm at 2.32–2.40 Å
O ×1 at 0.4933 0.2613 0.5298; neighbours 3 Sm at 2.28–2.33 Å, 1 Y at 2.34 Å
O ×1 at 0.7754 0.0419 0.0305; neighbours 3 Y at 2.25–2.35 Å, 1 Sm at 2.33 Å
O ×1 at 0.2667 0.2384 0.7265; neighbours 4 Sm at 2.30–2.39 Å
O ×1 at 0.7302 0.4853 0.4598; neighbours 1 Y at 2.27 Å, 3 Sm at 2.30–2.39 Å
O ×1 at 0.5290 0.2702 0.0395; neighbours 4 Sm at 2.29–2.38 Å
Volume 625.6 Å³ per formula unit, formation energy -3.831 eV/atom

Na5ScNb3Si5PO24
Space group P1 (No. 1), 117 atoms in the conventional cell
Cell: a = 8.897 Å, b = 8.907 Å, c = 21.967 Å, α = 90.16 °, β = 90.28 °, γ = 119.93 °
Na: neighbours 6 to 8 O at 2.26–3.02 Å
Sc: neighbours 6 O at 1.98–2.23 Å
Nb: neighbours 6 O at 1.87–2.12 Å
Si: neighbours 4 O at 1.57–1.68 Å
P: neighbours 4 O at 1.51–1.57 Å
O: neighbours 0 to 1 Si at 1.57–1.68 Å, 0 to 1 Sc at 1.98–2.23 Å, 0 to 3 Na at 2.26–3.02 Å, 0 to 1 P at 1.51–1.57 Å, 0 to 1 Nb at 1.87–2.12 Å
Volume 502.9 Å³ per formula unit, formation energy -2.911 eV/atom

U3Se5
Space group I4cm (No. 108), 32 atoms in the conventional cell
Cell: a = 10.913 Å, c = 6.681 Å
U ×8 at 0.6540 0.1540 0.4208; neighbours 8 Se at 2.86–3.11 Å
U ×4 at 0.5000 0.5000 0.2991; neighbours 8 Se at 2.92–2.95 Å
Se ×16 at 0.5817 0.7055 0.5439; neighbours 5 U at 2.92–3.11 Å
Se ×4 at 0.5000 0.0000 0.1838; neighbours 4 U at 2.86–2.96 Å
Volume 198.9 Å³ per formula unit, formation energy -1.601 eV/atom